Crystal structures of Li2Ni2FeO6 (calculated, machine-learned potential, ±1.7 kcal/mol)

a) P-1, 101.8 Å³ per formula unit, energy above the lowest 0.0 kcal/mol; a = 6.421 Å, b = 6.522 Å, c = 8.186 Å, α = 70.8 °, β = 70.6 °, γ = 82.8 °
   Li: 6 O at 2.01–2.31 Å
   Fe: 6 O at 1.94–2.08 Å
   Ni: 6 O at 1.85–2.09 Å
   O: 1 to 3 Ni at 1.85–2.09 Å, 0 to 2 Fe at 1.94–2.08 Å, 2 Li at 2.01–2.31 Å

b) Cmce, 102.7 Å³ per formula unit, energy above the lowest 9.8 kcal/mol; a = 8.302 Å, b = 5.049 Å, c = 9.805 Å
   Li: 4 O at 1.97–2.03 Å
   Fe: 6 O at 1.89–1.91 Å
   Ni: 6 O at 1.88–2.09 Å
   O: 2 Ni at 1.88–2.09 Å, 1 Fe at 1.89–1.91 Å, 0 to 2 Li at 1.97–2.03 Å

---

Crystal structures of Li2Ni2MnO6 (±7 meV/atom)

A) C2, 100.5 Å³ per formula unit, energy above the lowest 0 meV/atom; a = 12.491 Å, b = 2.879 Å, c = 5.809 Å, β = 105.8 °
   Li (0.341, 0.313, 0.194): 6 O at 1.99–2.31 Å
   Mn (0.500, 0.857, 0.000): 6 O at 1.88–1.91 Å
   Ni (0.334, 0.326, 0.665): 6 O at 1.86–2.11 Å
   O (0.157, 0.375, 0.089): 1 Mn at 1.88 Å, 2 Ni at 1.91–2.11 Å, 3 Li at 2.08–2.31 Å
   O (0.493, 0.356, 0.780): 2 Mn at 1.91 Å, 1 Ni at 1.91 Å, 1 Li at 2.05 Å
   O (0.320, 0.785, 0.427): 3 Ni at 1.86–2.06 Å, 2 Li at 1.99–2.10 Å

B) Cmce, 103.3 Å³ per formula unit, energy above the lowest 19 meV/atom; a = 8.305 Å, b = 5.061 Å, c = 9.834 Å
   Li (0.250, 0.379, 0.250): 4 O at 1.97–2.03 Å
   Mn (0.000, 0.000, 0.500): 6 O at 1.90–1.92 Å
   Ni (0.335, 0.500, 0.000): 6 O at 1.88–2.11 Å
   O (0.331, 0.360, 0.608): 2 Ni at 1.88–2.11 Å, 1 Mn at 1.90 Å, 2 Li at 1.97–2.03 Å
   O (0.000, 0.170, 0.097): 2 Ni at 1.88 Å, 1 Mn at 1.92 Å

---

Crystal structures of Li2Ni2S3O12

1) Pbca, 211.2 Å³ per formula unit, energy above the lowest 0 meV/atom; a = 8.449 Å, b = 8.559 Å, c = 23.371 Å
   Li: 4 to 5 O at 1.91–2.45 Å
   Ni: 6 O at 1.99–2.14 Å
   S: 4 O at 1.45–1.51 Å
   O: 1 S at 1.45–1.51 Å, 0 to 2 Li at 1.91–2.45 Å, 0 to 2 Ni at 1.99–2.14 Å

2) Pbcn, 219.7 Å³ per formula unit, energy above the lowest 4 meV/atom; a = 12.023 Å, b = 8.482 Å, c = 8.619 Å
   Li: 4 O at 1.89–1.93 Å
   Ni: 6 O at 2.00–2.11 Å
   S: 4 O at 1.44–1.48 Å
   O: 1 S at 1.44–1.48 Å, 1 Ni at 2.00–2.11 Å, 0 to 1 Li at 1.89–1.93 Å

3) C2/c, 206.8 Å³ per formula unit, energy above the lowest 4 meV/atom; a = 12.712 Å, b = 8.431 Å, c = 8.593 Å, β = 116.1 °
   Li: 5 O at 1.92–2.34 Å
   Ni: 6 O at 1.99–2.15 Å
   S: 4 O at 1.44–1.51 Å
   O: 1 S at 1.44–1.51 Å, 0 to 2 Ni at 1.99–2.15 Å, 0 to 2 Li at 1.92–2.34 Å

---

Crystal structures of Li2Ni2Si2O7

a) P2_1/c, 138.5 Å³ per formula unit, relative energy 1 meV/atom; a = 5.423 Å, b = 12.852 Å, c = 9.515 Å, β = 123.3 °
   Li: 3 to 4 O at 1.97–2.17 Å
   Si: 4 O at 1.59–1.67 Å
   Ni: 4 to 6 O at 1.95–2.20 Å
   O: 1 to 2 Si at 1.59–1.67 Å, 1 to 3 Ni at 1.95–2.20 Å, 0 to 2 Li at 1.97–2.17 Å
b) Ama2, 131.3 Å³ per formula unit, relative energy 0 meV/atom; a = 12.850 Å, b = 8.186 Å, c = 4.995 Å
   Li: 4 O at 1.90–2.08 Å
   Si: 4 O at 1.59–1.68 Å
   Ni: 5 to 6 O at 2.01–2.23 Å
   O: 1 to 2 Si at 1.59–1.68 Å, 1 to 2 Ni at 2.01–2.23 Å, 0 to 2 Li at 1.90–2.08 Å